## Relaxed crystal structures (calculated, machine-learned potential, ±5 kJ/mol per atom)

### MgDyGa
Space group P-62m (No. 189), 9 atoms in the conventional cell
Cell: a = 7.246 Å, c = 4.385 Å
Dy ×3 at 0.5745 0.0000 0.5000
Mg ×3 at 0.2441 0.0000 0.0000
Ga ×2 at 0.3333 0.6667 0.0000
Ga ×1 at 0.0000 0.0000 0.5000
Volume 66.5 Å³ per formula unit, formation energy -160 kJ/mol

---

### NaBSi2O7
Space group P2_1 (No. 4), 22 atoms in the conventional cell
Cell: a = 4.655 Å, b = 7.195 Å, c = 8.084 Å, β = 91.44 °
Na ×2 at 0.5029 0.4846 0.9633
Si ×2 at 0.6826 0.9110 0.6214
Si ×2 at 0.8255 0.4907 0.5929
B ×2 at 0.8626 0.1999 0.8378
O ×2 at 0.7410 0.6942 0.6577
O ×2 at 0.3460 0.9407 0.5776
O ×2 at 0.7545 0.3492 0.7384
O ×2 at 0.7683 0.0214 0.7866
O ×2 at 0.1584 0.4821 0.5432
O ×2 at 0.1389 0.2195 0.9236
O ×2 at 0.1466 0.7317 0.9839
Volume 135.3 Å³ per formula unit, formation energy -2703 kJ/mol

---

### HfO2
Space group Pbca (No. 61), 24 atoms in the conventional cell
Cell: a = 5.152 Å, b = 5.278 Å, c = 10.134 Å
Hf ×8 at 0.9597 0.3422 0.1379
O ×8 at 0.8281 0.6637 0.0330
O ×8 at 0.2476 0.0873 0.2242
Volume 34.4 Å³ per formula unit, formation energy -1119 kJ/mol

---

### Li2V2P3O12
Space group P2_1/c (No. 14), 76 atoms in the conventional cell
Cell: a = 8.424 Å, b = 8.604 Å, c = 14.545 Å, β = 125.24 °
Li ×4 at 0.8852 0.2229 0.1798
Li ×4 at 0.5453 0.2776 0.8171
V ×4 at 0.3660 0.4653 0.6176
V ×4 at 0.1305 0.0429 0.3856
P ×4 at 0.0366 0.7501 0.4977
P ×4 at 0.4582 0.6049 0.8557
P ×4 at 0.7519 0.8946 0.1463
O ×4 at 0.1394 0.3490 0.5780
O ×4 at 0.0048 0.1286 0.4386
O ×4 at 0.4252 0.1167 0.8498
O ×4 at 0.7402 0.4145 0.1619
O ×4 at 0.2149 0.6625 0.5890
O ×4 at 0.6215 0.5738 0.9779
O ×4 at 0.4677 0.7701 0.8220
O ×4 at 0.0850 0.8369 0.4252
O ×4 at 0.8943 0.0166 0.2331
O ×4 at 0.6994 0.9479 0.0333
O ×4 at 0.8548 0.7349 0.1798
O ×4 at 0.4678 0.4861 0.7804
Volume 215.3 Å³ per formula unit, formation energy -4757 kJ/mol

---

### FeP5O15
Space group P-1 (No. 2), 42 atoms in the conventional cell
Cell: a = 4.998 Å, b = 8.103 Å, c = 13.688 Å, α = 89.93 °, β = 90.00 °, γ = 84.26 °
Fe ×1 at 0.5000 0.5000 0.5000
Fe ×1 at 0.5000 0.5000 0.0000
P ×2 at 0.6613 0.8356 0.9160
P ×2 at 0.9940 0.5323 0.6424
P ×2 at 0.0072 0.4669 0.1427
P ×2 at 0.3376 0.1648 0.4160
P ×2 at 0.6654 0.0214 0.2501
O ×2 at 0.5589 0.7187 0.9931
O ×2 at 0.7615 0.9854 0.9514
O ×2 at 0.2394 0.0144 0.4516
O ×2 at 0.0584 0.5269 0.2501
O ×2 at 0.1192 0.2779 0.1463
O ×2 at 0.1155 0.2781 0.3548
O ×2 at 0.0367 0.0214 0.7491
O ×2 at 0.1752 0.5607 0.0761
O ×2 at 0.1744 0.5610 0.4241
O ×2 at 0.2890 0.5179 0.6241
O ×2 at 0.2873 0.5200 0.8760
O ×2 at 0.4420 0.2813 0.4927
O ×2 at 0.5765 0.1370 0.1613
O ×2 at 0.5727 0.1387 0.3374
O ×2 at 0.5623 0.8535 0.2504
Volume 275.8 Å³ per formula unit, formation energy -4044 kJ/mol

---

### Mg6LaSb
Space group Pm (No. 6), 8 atoms in the conventional cell
Cell: a = 6.261 Å, b = 5.006 Å, c = 6.717 Å, β = 106.21 °
La ×1 at 0.1285 0.5000 0.3951
Mg ×1 at 0.1738 0.5000 0.9019
Mg ×1 at 0.6534 0.5000 0.8063
Mg ×1 at 0.3623 0.0000 0.1961
Mg ×1 at 0.8530 0.0000 0.0671
Mg ×1 at 0.3701 0.0000 0.7160
Mg ×1 at 0.8461 0.0000 0.6001
Sb ×1 at 0.6129 0.5000 0.3173
Volume 202.2 Å³ per formula unit, formation energy -146 kJ/mol